## Relaxed crystal structures (computed, machine-learned potential, ±0.03 eV/atom)

La5Sn3Cl
Space group P6_3/mcm (No. 193), 18 atoms in the conventional cell
Cell: a = 9.569 Å, c = 6.836 Å
La ×4 at 0.3333 0.6667 0.5000
La ×6 at 0.0000 0.2606 0.2500
Sn ×6 at 0.6116 0.0000 0.2500
Cl ×2 at 0.0000 0.0000 0.0000
Volume 271.1 Å³ per formula unit, formation energy -1.211 eV/atom
Same arrangement of atoms: La5In3Br, La5Sn3Br, La5Sn3I, Nb5Si3N

SrLaCl5
Space group P2_1/m (No. 11), 14 atoms in the conventional cell
Cell: a = 7.325 Å, b = 4.340 Å, c = 12.692 Å, β = 93.03 °
Sr ×2 at 0.5525 0.7500 0.3504
La ×2 at 0.9369 0.2500 0.1577
Cl ×2 at 0.5594 0.2500 0.1713
Cl ×2 at 0.6562 0.7500 0.5735
Cl ×2 at 0.8164 0.7500 0.0203
Cl ×2 at 0.8570 0.2500 0.3673
Cl ×2 at 0.8356 0.2500 0.7835
Volume 201.5 Å³ per formula unit, formation energy -2.710 eV/atom

SrLaCl5
Space group P-1 (No. 2), 14 atoms in the conventional cell
Cell: a = 5.502 Å, b = 6.942 Å, c = 9.922 Å, α = 91.01 °, β = 105.18 °, γ = 95.81 °
Sr ×2 at 0.7170 0.7218 0.3546
La ×2 at 0.9129 0.7410 0.8418
Cl ×2 at 0.7852 0.8949 0.0812
Cl ×2 at 0.8029 0.9792 0.6073
Cl ×2 at 0.6386 0.2929 0.2561
Cl ×2 at 0.7902 0.4665 0.6041
Cl ×2 at 0.7214 0.3753 0.9190
Volume 181.8 Å³ per formula unit, formation energy -2.788 eV/atom

SrLaCl5
Space group P2_1/c (No. 14), 28 atoms in the conventional cell
Cell: a = 5.459 Å, b = 14.854 Å, c = 10.046 Å, β = 104.33 °
Sr ×4 at 0.9881 0.9766 0.2454
La ×4 at 0.2650 0.7292 0.1082
Cl ×4 at 0.5015 0.0704 0.2595
Cl ×4 at 0.3562 0.8270 0.3561
Cl ×4 at 0.2215 0.2939 0.3438
Cl ×4 at 0.1757 0.9034 0.9983
Cl ×4 at 0.9048 0.5998 0.0163
Volume 197.3 Å³ per formula unit, formation energy -2.734 eV/atom

SrLa2Cl8
Space group C2/m (No. 12), 22 atoms in the conventional cell
Cell: a = 8.556 Å, b = 12.565 Å, c = 5.431 Å, β = 105.16 °
Sr ×2 at 0.0000 0.0000 0.5000
La ×4 at 0.5000 0.8175 0.0000
Cl ×8 at 0.1947 0.8714 0.0898
Cl ×4 at 0.3696 0.0000 0.6839
Cl ×4 at 0.5000 0.2654 0.5000
Volume 281.7 Å³ per formula unit, formation energy -2.745 eV/atom

Sr2LaCl7
Space group Pnma (No. 62), 40 atoms in the conventional cell
Cell: a = 10.523 Å, b = 9.124 Å, c = 12.885 Å
Sr ×4 at 0.1553 0.2500 0.2473
Sr ×4 at 0.1621 0.7500 0.0908
La ×4 at 0.1496 0.7500 0.4418
Cl ×4 at 0.0926 0.2500 0.4696
Cl ×4 at 0.1045 0.2500 0.8816
Cl ×4 at 0.0968 0.7500 0.8643
Cl ×8 at 0.0901 0.5572 0.2849
Cl ×8 at 0.2258 0.9495 0.5940
Volume 309.3 Å³ per formula unit, formation energy -2.728 eV/atom